## Relaxed crystal structures (computed, ±0.03 eV per atom)

AgCrTiS4
Space group P2/m (No. 10), 14 atoms in the conventional cell
Cell: a = 5.926 Å, b = 3.453 Å, c = 12.662 Å, β = 91.37 °
Ti ×2 at 0.4769 0.5000 0.2511
Cr ×2 at 0.9863 0.0000 0.7517
Ag ×1 at 0.5000 0.5000 0.0000
Ag ×1 at 0.0000 0.0000 0.5000
S ×2 at 0.8397 0.5000 0.8635
S ×2 at 0.3452 0.0000 0.3650
S ×2 at 0.3301 0.0000 0.8539
S ×2 at 0.8436 0.5000 0.3516
Volume 129.5 Å³ per formula unit, formation energy -6.81 eV per formula unit

---

AgCrTiS4
Space group P-1 (No. 2), 28 atoms in the conventional cell
Cell: a = 6.059 Å, b = 7.060 Å, c = 12.192 Å, α = 82.91 °, β = 79.73 °, γ = 89.99 °
Ti ×2 at 0.8828 0.6759 0.7307
Ti ×2 at 0.2596 0.8673 0.0182
Cr ×2 at 0.6570 0.5728 0.2483
Cr ×2 at 0.6692 0.0662 0.2516
Ag ×2 at 0.8616 0.2423 0.5139
Ag ×2 at 0.2967 0.3929 0.0057
S ×2 at 0.1357 0.6629 0.8700
S ×2 at 0.1260 0.1387 0.8826
S ×2 at 0.4997 0.7985 0.3557
S ×2 at 0.4510 0.2980 0.3494
S ×2 at 0.0376 0.9621 0.6455
S ×2 at 0.0726 0.4576 0.6333
S ×2 at 0.3944 0.0875 0.1240
S ×2 at 0.3405 0.6210 0.1493
Volume 127.3 Å³ per formula unit, formation energy -5.84 eV per formula unit